## Relaxed crystal structures (computed, ±5 kJ/mol per atom)

Tl3Sb
Space group Pm-3m (No. 221), 4 atoms in the conventional cell
Cell: a = 4.832 Å
Tl ×3 at 0.0000 0.5000 0.5000; neighbours 8 Tl at 3.42 Å, 4 Sb at 3.42 Å
Sb ×1 at 0.0000 0.0000 0.0000; neighbours 12 Tl at 3.42 Å
Volume 112.8 Å³ per formula unit, formation energy 9 kJ/mol
Same arrangement of atoms: KLa3, Ca3Eu, LiGa3, Co3Al

Ca5MgC6O18
Space group P-1 (No. 2), 30 atoms in the conventional cell
Cell: a = 6.222 Å, b = 7.895 Å, c = 8.523 Å, α = 110.81 °, β = 103.17 °, γ = 107.16 °
Ca ×2 at 0.8213 0.3200 0.6669; neighbours 7 O at 2.32–3.12 Å
Ca ×1 at 0.5000 0.0000 0.0000; neighbours 6 O at 2.32–2.40 Å
Ca ×2 at 0.8284 0.8255 0.6654; neighbours 6 O at 2.31–2.35 Å
Mg ×1 at 0.5000 0.5000 0.0000; neighbours 6 O at 2.08–2.14 Å
C ×2 at 0.3339 0.1000 0.6807; neighbours 3 O at 1.28 Å
C ×2 at 0.6659 0.4222 0.3240; neighbours 3 O at 1.28 Å
C ×2 at 0.9901 0.7377 0.0008; neighbours 3 O at 1.28 Å
O ×2 at 0.4973 0.2788 0.7742; neighbours 1 C at 1.28 Å, 1 Mg at 2.08 Å, 1 Ca at 2.38 Å
O ×2 at 0.8440 0.5934 0.4124; neighbours 1 C at 1.28 Å, 2 Ca at 2.32 Å
O ×2 at 0.1738 0.9069 0.0995; neighbours 1 C at 1.29 Å, 3 Ca at 2.35–3.12 Å
O ×2 at 0.5867 0.3287 0.4099; neighbours 1 C at 1.29 Å, 2 Ca at 2.32–2.37 Å
O ×2 at 0.8804 0.6468 0.0768; neighbours 1 C at 1.28 Å, 1 Mg at 2.12 Å, 1 Ca at 2.40 Å
O ×2 at 0.2412 0.0024 0.7582; neighbours 1 C at 1.28 Å, 2 Ca at 2.31 Å
O ×2 at 0.7322 0.9827 0.4922; neighbours 1 C at 1.28 Å, 2 Ca at 2.33–2.36 Å
O ×2 at 0.0773 0.3392 0.1717; neighbours 1 C at 1.28 Å, 2 Ca at 2.31–2.35 Å
O ×2 at 0.4352 0.6580 0.8491; neighbours 1 C at 1.28 Å, 1 Mg at 2.14 Å, 1 Ca at 2.40 Å
Volume 347.0 Å³ per formula unit, formation energy -7208 kJ/mol

Rb2TlScCl6
Space group Fm-3m (No. 225), 40 atoms in the conventional cell
Cell: a = 10.891 Å
Rb ×8 at 0.7500 0.2500 0.7500; neighbours 12 Cl at 3.86 Å
Sc ×4 at 0.5000 0.0000 0.0000; neighbours 6 Cl at 2.47 Å
Tl ×4 at 0.0000 0.0000 0.0000; neighbours 6 Cl at 2.98 Å
Cl ×24 at 0.7264 0.0000 0.0000; neighbours 1 Sc at 2.47 Å, 1 Tl at 2.98 Å, 4 Rb at 3.86 Å
Volume 322.9 Å³ per formula unit, formation energy -2030 kJ/mol
Same arrangement of atoms: Ba2GdBiO6, Ca2ZnWO6, Ba2YWO6, Eu2CrZrO6

Hf9V4S
Space group P6_3/mmc (No. 194), 28 atoms in the conventional cell
Cell: a = 8.559 Å, c = 8.408 Å
Hf ×12 at 0.3938 0.1969 0.4497; neighbours 1 S at 2.63 Å, 4 V at 2.85–3.04 Å, 2 Hf at 3.04 Å
Hf ×6 at 0.9142 0.4571 0.7500; neighbours 2 V at 2.89 Å, 1 S at 3.11 Å
V ×2 at 0.0000 0.0000 0.0000; neighbours 6 V at 2.64 Å, 6 Hf at 2.95 Å
V ×6 at 0.7835 0.8917 0.2500; neighbours 4 V at 2.64–2.78 Å, 8 Hf at 2.85–3.04 Å
S ×2 at 0.3333 0.6667 0.7500; neighbours 9 Hf at 2.63–3.11 Å
Volume 266.7 Å³ per formula unit, formation energy -344 kJ/mol
Same arrangement of atoms: Zr9V4S

MgGa3
Space group Pm-3m (No. 221), 4 atoms in the conventional cell
Cell: a = 4.161 Å
Mg ×1 at 0.5000 0.5000 0.5000; neighbours 12 Ga at 2.94 Å
Ga ×3 at 0.0000 0.0000 0.5000; neighbours 4 Mg at 2.94 Å, 8 Ga at 2.94 Å
Volume 72.1 Å³ per formula unit, formation energy -33 kJ/mol
Same arrangement of atoms: CoRh3, Y3Al, Ni3In, NaNd3

LuI3O11
Space group P-1 (No. 2), 30 atoms in the conventional cell
Cell: a = 7.080 Å, b = 7.337 Å, c = 9.262 Å, α = 82.32 °, β = 88.92 °, γ = 67.38 °
Lu ×2 at 0.7640 0.8293 0.3294; neighbours 8 O at 2.23–2.49 Å
I ×2 at 0.7715 0.1044 0.6306; neighbours 3 O at 1.81 Å
I ×2 at 0.6421 0.6475 0.6958; neighbours 4 O at 1.80–2.44 Å
I ×2 at 0.8118 0.2365 0.0313; neighbours 3 O at 1.79–1.85 Å
O ×2 at 0.8834 0.2893 0.6267; neighbours 1 I at 1.81 Å, 1 Lu at 2.33 Å
O ×2 at 0.7956 0.0756 0.4377; neighbours 1 I at 1.82 Å, 1 Lu at 2.26 Å
O ×2 at 0.5041 0.2713 0.6099; neighbours 1 I at 1.81 Å, 1 Lu at 2.32 Å
O ×2 at 0.8178 0.6968 0.5633; neighbours 1 I at 1.83 Å, 1 Lu at 2.23 Å
O ×2 at 0.5319 0.9080 0.7267; neighbours 1 I at 1.83 Å, 1 Lu at 2.25 Å
O ×2 at 0.8226 0.5482 0.8492; neighbours 1 I at 1.80 Å
O ×2 at 0.8816 0.9897 0.1420; neighbours 1 I at 1.85 Å, 1 Lu at 2.29 Å
O ×2 at 0.6746 0.1956 0.8857; neighbours 1 I at 1.80 Å
O ×2 at 0.6120 0.3900 0.1343; neighbours 2 I at 1.79–2.44 Å
O ×2 at 0.6547 0.8061 0.0810; neighbours 1 Lu at 2.49 Å
O ×2 at 0.8871 0.4775 0.2880; neighbours 1 Lu at 2.47 Å
Volume 219.9 Å³ per formula unit, formation energy -837 kJ/mol

NaSrN
Space group Pnma (No. 62), 12 atoms in the conventional cell
Cell: a = 8.871 Å, b = 4.258 Å, c = 6.128 Å
Na ×4 at 0.5894 0.2500 0.9708; neighbours 4 N at 2.60–3.04 Å
Sr ×4 at 0.6464 0.2500 0.4819; neighbours 4 N at 2.60–2.68 Å
N ×4 at 0.8820 0.2500 0.2288; neighbours 4 Sr at 2.60–2.68 Å, 4 Na at 2.60–3.04 Å
Volume 57.9 Å³ per formula unit, formation energy -75 kJ/mol

LiCaMg6
Space group Amm2 (No. 38), 16 atoms in the conventional cell
Cell: a = 5.223 Å, b = 6.464 Å, c = 11.697 Å
Li ×2 at 0.0000 0.5000 0.1613; neighbours 8 Mg at 3.21–3.23 Å, 2 Ca at 3.24 Å
Ca ×2 at 0.0000 0.0000 0.1743; neighbours 2 Li at 3.24 Å, 10 Mg at 3.25–3.35 Å
Mg ×4 at 0.0000 0.2484 0.4235; neighbours 8 Mg at 3.17–3.29 Å, 1 Li at 3.21 Å, 2 Ca at 3.33–3.35 Å
Mg ×4 at 0.5000 0.7444 0.0768; neighbours 8 Mg at 3.16–3.50 Å, 2 Li at 3.21 Å, 2 Ca at 3.29 Å
Mg ×2 at 0.5000 0.0000 0.3401; neighbours 10 Mg at 3.19–3.50 Å, 2 Ca at 3.25 Å
Mg ×2 at 0.5000 0.5000 0.3236; neighbours 2 Li at 3.23 Å, 10 Mg at 3.24–3.39 Å
Volume 197.4 Å³ per formula unit, formation energy 13 kJ/mol

---

HfCrGe2
Space group Pbam (No. 55), 48 atoms in the conventional cell
Cell: a = 9.234 Å, b = 9.981 Å, c = 8.110 Å
Hf ×8 at 0.3290 0.5472 0.7460
Hf ×4 at 0.3343 0.8198 0.5000
Cr ×8 at 0.0802 0.7474 0.7489
Cr ×4 at 0.5000 0.0000 0.7451
Ge ×8 at 0.3291 0.8182 0.8441
Ge ×4 at 0.0406 0.8802 0.5000
Ge ×4 at 0.0388 0.8770 0.0000
Ge ×4 at 0.1332 0.6000 0.5000
Ge ×4 at 0.1266 0.5945 0.0000
Volume 62.3 Å³ per formula unit, formation energy -190 kJ/mol

---

SrZnBi2
Space group Imm2 (No. 44), 16 atoms in the conventional cell
Cell: a = 4.547 Å, b = 22.282 Å, c = 4.547 Å
Sr ×4 at 0.0000 0.6182 0.9995
Zn ×4 at 0.5000 0.7499 0.9997
Bi ×4 at 0.5000 0.6721 0.4997
Bi ×2 at 0.5000 0.5000 0.0028
Bi ×2 at 0.0000 0.5000 0.4986
Volume 115.2 Å³ per formula unit, formation energy -214 kJ/mol